Mixtures of solids and their lowest-energy products at 0 K (calculated)

3 GeS + 2 Al = 3 Ge + Al2S3   -110 ± 6 kcal/mol
TbBr3 + CuBr2: no products of lower energy found
MgI2 + Pd: no products of lower energy found
WSe2 + Os: no products of lower energy found